## Crystal structures (computed, ±0.03 eV/atom)

### LiFePO4
Space group Pna2_1 (No. 33), 28 atoms in the conventional cell
Cell: a = 11.263 Å, b = 5.905 Å, c = 4.919 Å
Li ×4 at 0.4359 0.7149 0.9896; neighbours 4 O at 1.92–2.05 Å
Fe ×4 at 0.6685 0.0415 0.9838; neighbours 4 O at 1.96–2.04 Å
P ×4 at 0.4118 0.2310 0.9980; neighbours 4 O at 1.53 Å
O ×4 at 0.4170 0.2166 0.3090; neighbours 1 P at 1.53 Å, 1 Li at 1.92 Å, 1 Fe at 2.00 Å
O ×4 at 0.6600 0.5571 0.4168; neighbours 1 P at 1.54 Å, 1 Fe at 1.96 Å, 1 Li at 1.97 Å
O ×4 at 0.6470 0.9874 0.3909; neighbours 1 P at 1.54 Å, 1 Fe at 2.04 Å, 1 Li at 2.05 Å
O ×4 at 0.4620 0.7423 0.3828; neighbours 1 P at 1.54 Å, 1 Li at 1.96 Å, 1 Fe at 2.01 Å
Volume 81.8 Å³ per formula unit, formation energy -2.314 eV/atom

### LiFe2P4O14
Space group Pc (No. 7), 84 atoms in the conventional cell
Cell: a = 8.074 Å, b = 13.043 Å, c = 9.046 Å, β = 90.89 °
Li ×2 at 0.5007 0.7492 0.4992; neighbours 6 O at 2.05–2.36 Å
Li ×2 at 0.9742 0.2327 0.5046; neighbours 4 O at 1.87–2.13 Å
Fe ×2 at 0.3821 0.6464 0.9823; neighbours 6 O at 1.91–2.12 Å
Fe ×2 at 0.1678 0.3529 0.9922; neighbours 6 O at 1.87–2.51 Å
Fe ×2 at 0.6141 0.1477 0.5164; neighbours 6 O at 1.90–2.10 Å
Fe ×2 at 0.8346 0.8511 0.5089; neighbours 6 O at 1.88–2.46 Å
P ×2 at 0.0708 0.5443 0.1812; neighbours 4 O at 1.50–1.61 Å
P ×2 at 0.4840 0.4559 0.1849; neighbours 4 O at 1.51–1.59 Å
P ×2 at 0.9311 0.0453 0.3209; neighbours 4 O at 1.50–1.61 Å
P ×2 at 0.5188 0.9546 0.3147; neighbours 4 O at 1.51–1.58 Å
P ×2 at 0.7215 0.6950 0.7742; neighbours 4 O at 1.47–1.60 Å
P ×2 at 0.8035 0.3150 0.7556; neighbours 4 O at 1.48–1.57 Å
P ×2 at 0.2791 0.1953 0.7259; neighbours 4 O at 1.47–1.60 Å
P ×2 at 0.1972 0.8138 0.7421; neighbours 4 O at 1.47–1.57 Å
O ×2 at 0.1794 0.6059 0.0807; neighbours 1 P at 1.51 Å, 1 Fe at 1.95 Å
O ×2 at 0.3933 0.3819 0.0793; neighbours 1 P at 1.54 Å, 1 Fe at 2.01 Å, 1 Li at 2.05 Å
O ×2 at 0.8276 0.1087 0.4249; neighbours 1 P at 1.51 Å, 1 Fe at 1.99 Å, 1 Li at 2.12 Å
O ×2 at 0.6099 0.8807 0.4200; neighbours 1 P at 1.53 Å, 1 Fe at 2.01 Å, 1 Li at 2.06 Å
O ×2 at 0.8892 0.5956 0.1706; neighbours 2 P at 1.56–1.61 Å
O ×2 at 0.6668 0.4147 0.2114; neighbours 2 P at 1.59 Å
O ×2 at 0.1127 0.0968 0.3293; neighbours 2 P at 1.57–1.61 Å
O ×2 at 0.3355 0.9138 0.2903; neighbours 2 P at 1.58–1.60 Å
O ×2 at 0.0505 0.4349 0.1318; neighbours 1 P at 1.50 Å, 1 Fe at 1.92 Å
O ×2 at 0.5105 0.5622 0.1221; neighbours 1 P at 1.51 Å, 1 Fe at 1.96 Å
O ×2 at 0.9507 0.9362 0.3709; neighbours 1 P at 1.50 Å, 1 Fe at 1.92 Å
O ×2 at 0.4948 0.0615 0.3757; neighbours 1 P at 1.51 Å, 1 Fe at 1.94 Å
O ×2 at 0.1144 0.5528 0.3432; neighbours 1 P at 1.51 Å, 1 Fe at 1.87 Å
O ×2 at 0.4033 0.4569 0.3341; neighbours 1 P at 1.51 Å, 1 Fe at 1.91 Å
O ×2 at 0.8828 0.0542 0.1603; neighbours 1 P at 1.50 Å, 1 Fe at 1.88 Å
O ×2 at 0.5976 0.9549 0.1648; neighbours 1 P at 1.51 Å, 1 Fe at 1.90 Å
O ×2 at 0.8867 0.6889 0.8440; neighbours 1 P at 1.47 Å, 1 Li at 1.90 Å
O ×2 at 0.6517 0.3579 0.8421; neighbours 1 P at 1.57 Å, 1 Li at 2.35 Å
O ×2 at 0.1141 0.1867 0.6571; neighbours 1 P at 1.47 Å, 1 Li at 1.87 Å
O ×2 at 0.3455 0.8585 0.6522; neighbours 1 P at 1.57 Å, 1 Li at 2.36 Å
O ×2 at 0.5835 0.7250 0.8855; neighbours 1 P at 1.56 Å, 2 Fe at 2.05–2.12 Å
O ×2 at 0.9037 0.2787 0.8901; neighbours 1 P at 1.53 Å, 2 Fe at 2.09–2.51 Å
O ×2 at 0.4164 0.2252 0.6138; neighbours 1 P at 1.56 Å, 2 Fe at 2.07–2.10 Å
O ×2 at 0.0942 0.7787 0.6083; neighbours 1 P at 1.53 Å, 2 Fe at 2.10–2.46 Å
O ×2 at 0.7035 0.7632 0.6370; neighbours 1 P at 1.53 Å, 1 Fe at 1.95 Å, 1 Li at 2.05 Å
O ×2 at 0.7630 0.2360 0.6430; neighbours 1 P at 1.48 Å, 1 Fe at 2.01 Å, 1 Li at 2.13 Å
O ×2 at 0.2963 0.2645 0.8621; neighbours 1 P at 1.53 Å, 1 Fe at 1.96 Å, 1 Li at 2.06 Å
O ×2 at 0.2429 0.7349 0.8519; neighbours 1 P at 1.47 Å, 1 Fe at 1.99 Å
Volume 238.1 Å³ per formula unit, formation energy -2.188 eV/atom

### LiFeP4O12
Space group P-1 (No. 2), 36 atoms in the conventional cell
Cell: a = 7.271 Å, b = 8.456 Å, c = 9.477 Å, α = 97.05 °, β = 110.60 °, γ = 113.55 °
Li ×2 at 0.0328 0.2551 0.1536; neighbours 4 O at 1.90–2.19 Å
Fe ×2 at 0.5288 0.2621 0.2563; neighbours 4 O at 1.85–1.88 Å
P ×2 at 0.7798 0.8248 0.0940; neighbours 4 O at 1.46–1.60 Å
P ×2 at 0.4206 0.8564 0.1559; neighbours 4 O at 1.46–1.58 Å
P ×2 at 0.8956 0.6514 0.3290; neighbours 4 O at 1.45–1.60 Å
P ×2 at 0.3382 0.6797 0.3884; neighbours 4 O at 1.46–1.60 Å
O ×2 at 0.1842 0.7665 0.0440; neighbours 1 P at 1.46 Å, 1 Li at 1.91 Å
O ×2 at 0.5450 0.7652 0.0992; neighbours 2 P at 1.58–1.60 Å
O ×2 at 0.9437 0.0147 0.1794; neighbours 1 P at 1.46 Å, 1 Li at 1.95 Å
O ×2 at 0.8465 0.6839 0.1597; neighbours 2 P at 1.57–1.60 Å
O ×2 at 0.2841 0.2421 0.0824; neighbours 1 P at 1.53 Å, 1 Fe at 1.88 Å, 1 Li at 2.19 Å
O ×2 at 0.4623 0.8357 0.3266; neighbours 2 P at 1.58 Å
O ×2 at 0.2410 0.4980 0.2821; neighbours 1 P at 1.46 Å, 1 Li at 1.90 Å
O ×2 at 0.8011 0.4458 0.2878; neighbours 1 P at 1.53 Å, 1 Fe at 1.85 Å
O ×2 at 0.5552 0.0588 0.1885; neighbours 1 P at 1.52 Å, 1 Fe at 1.87 Å
O ×2 at 0.1589 0.7322 0.4083; neighbours 2 P at 1.59 Å
O ×2 at 0.8209 0.7383 0.4216; neighbours 1 P at 1.45 Å
O ×2 at 0.4956 0.2717 0.4413; neighbours 1 P at 1.52 Å, 1 Fe at 1.85 Å
Volume 237.9 Å³ per formula unit, formation energy -2.315 eV/atom

### Li3Fe2P3O12
Space group P2_12_12 (No. 18), 80 atoms in the conventional cell
Cell: a = 8.615 Å, b = 11.979 Å, c = 8.611 Å
Li ×4 at 0.4782 0.3187 0.5292; neighbours 4 O at 1.91–1.98 Å
Li ×4 at 0.8195 0.2891 0.1944; neighbours 5 O at 1.98–2.25 Å
Li ×4 at 0.5181 0.8151 0.0533; neighbours 4 O at 1.86–2.00 Å
Fe ×4 at 0.2909 0.1117 0.4952; neighbours 6 O at 1.88–2.07 Å
Fe ×4 at 0.2929 0.3931 0.0077; neighbours 6 O at 1.89–2.14 Å
P ×2 at 0.0000 0.0000 0.7051; neighbours 4 O at 1.52 Å
P ×4 at 0.1481 0.3528 0.6444; neighbours 4 O at 1.51–1.55 Å
P ×2 at 0.0000 0.5000 0.2028; neighbours 4 O at 1.53 Å
P ×4 at 0.1422 0.1489 0.1458; neighbours 4 O at 1.52–1.55 Å
O ×4 at 0.6094 0.9271 0.7013; neighbours 1 P at 1.53 Å, 1 Li at 1.98 Å, 1 Fe at 2.03 Å
O ×4 at 0.6515 0.3346 0.6783; neighbours 1 P at 1.53 Å, 1 Li at 1.98 Å, 1 Fe at 2.02 Å
O ×4 at 0.8129 0.5294 0.5975; neighbours 1 P at 1.51 Å, 1 Fe at 1.88 Å
O ×4 at 0.9091 0.9198 0.6003; neighbours 1 P at 1.53 Å, 1 Li at 1.91 Å, 1 Fe at 1.98 Å
O ×4 at 0.9876 0.3199 0.5853; neighbours 1 P at 1.53 Å, 1 Li at 1.93 Å, 1 Fe at 2.01 Å
O ×4 at 0.2742 0.2719 0.5844; neighbours 1 P at 1.55 Å, 2 Li at 1.91–2.08 Å, 1 Fe at 2.07 Å
O ×4 at 0.6069 0.5722 0.1966; neighbours 1 P at 1.52 Å, 1 Fe at 1.89 Å
O ×4 at 0.6546 0.1628 0.1784; neighbours 1 P at 1.54 Å, 2 Li at 1.86–2.08 Å, 1 Fe at 2.11 Å
O ×4 at 0.1695 0.0282 0.1003; neighbours 1 P at 1.52 Å, 1 Fe at 1.90 Å
O ×4 at 0.0870 0.4190 0.0952; neighbours 1 P at 1.54 Å, 1 Fe at 1.95 Å, 1 Li at 2.00 Å
O ×4 at 0.0215 0.8125 0.0940; neighbours 1 P at 1.55 Å, 2 Li at 1.99–2.03 Å, 1 Fe at 2.06 Å
O ×4 at 0.2655 0.2197 0.0608; neighbours 1 P at 1.54 Å, 2 Li at 1.91–2.25 Å, 1 Fe at 2.14 Å
Volume 222.2 Å³ per formula unit, formation energy -2.415 eV/atom

---

## Crystal structures (±0.03 eV per atom)

### Li3Fe2P3O12
Space group P-1 (No. 2), 40 atoms in the conventional cell
Cell: a = 8.387 Å, b = 8.431 Å, c = 8.539 Å, α = 119.38 °, β = 90.55 °, γ = 118.85 °
Li ×2; neighbours 4 O at 1.91–2.19 Å
Li ×2; neighbours 6 O at 2.01–2.41 Å
Li ×2; neighbours 4 O at 1.97–2.13 Å
Fe ×2; neighbours 6 O at 1.95–2.10 Å
Fe ×2; neighbours 6 O at 1.90–2.05 Å
P ×2; neighbours 4 O at 1.51–1.54 Å
P ×2; neighbours 4 O at 1.52–1.55 Å
P ×2; neighbours 4 O at 1.53 Å
O ×2; neighbours 1 P at 1.55 Å, 2 Li at 1.99–2.15 Å, 1 Fe at 2.05 Å
O ×2; neighbours 1 P at 1.55 Å, 1 Fe at 2.03 Å, 2 Li at 2.13–2.38 Å
O ×2; neighbours 1 P at 1.53 Å, 1 Fe at 1.95 Å, 1 Li at 2.41 Å
O ×2; neighbours 1 P at 1.54 Å, 1 Fe at 2.03 Å, 1 Li at 2.11 Å
O ×2; neighbours 1 P at 1.52 Å, 1 Fe at 1.97 Å, 1 Li at 2.06 Å
O ×2; neighbours 1 P at 1.51 Å, 1 Fe at 1.90 Å
O ×2; neighbours 1 P at 1.53 Å, 1 Fe at 1.97 Å, 1 Li at 2.19 Å
O ×2; neighbours 1 P at 1.53 Å, 1 Fe at 1.99 Å, 1 Li at 2.01 Å
O ×2; neighbours 1 P at 1.53 Å, 1 Fe at 1.98 Å, 1 Li at 2.01 Å
O ×2; neighbours 1 P at 1.54 Å, 2 Li at 1.97–2.19 Å, 1 Fe at 2.10 Å
O ×2; neighbours 1 P at 1.53 Å, 1 Li at 1.91 Å, 1 Fe at 2.02 Å
O ×2; neighbours 1 P at 1.53 Å, 1 Fe at 1.99 Å, 1 Li at 1.99 Å
Volume 218.1 Å³ per formula unit, formation energy -48.05 eV per formula unit

---

### LiFePO4
Space group P2_1/c (No. 14), 28 atoms in the conventional cell
Cell: a = 5.107 Å, b = 6.032 Å, c = 10.267 Å, β = 115.06 °
Li ×4; neighbours 5 O at 1.88–2.44 Å
Fe ×4; neighbours 7 O at 2.14–2.41 Å
P ×4; neighbours 4 O at 1.53–1.55 Å
O ×4; neighbours 1 P at 1.55 Å, 1 Li at 2.00 Å, 2 Fe at 2.15–2.18 Å
O ×4; neighbours 1 P at 1.54 Å, 2 Fe at 2.14–2.19 Å, 1 Li at 2.44 Å
O ×4; neighbours 1 P at 1.54 Å, 1 Li at 1.88 Å, 2 Fe at 2.28–2.41 Å
O ×4; neighbours 1 P at 1.53 Å, 2 Li at 1.91–2.05 Å, 1 Fe at 2.28 Å
Volume 71.6 Å³ per formula unit, formation energy -16.24 eV per formula unit

---

### LiFeP2O7
Space group P1 (No. 1), 22 atoms in the conventional cell
Cell: a = 6.178 Å, b = 6.242 Å, c = 7.769 Å, α = 103.14 °, β = 97.39 °, γ = 108.70 °
Li ×1; neighbours 4 O at 1.90–2.13 Å
Li ×1; neighbours 2 O at 1.90–1.94 Å
Fe ×1; neighbours 6 O at 1.93–2.09 Å
Fe ×1; neighbours 6 O at 1.95–2.06 Å
P ×1; neighbours 4 O at 1.50–1.61 Å
P ×1; neighbours 4 O at 1.51–1.62 Å
P ×1; neighbours 4 O at 1.50–1.62 Å
P ×1; neighbours 4 O at 1.51–1.59 Å
O ×1; neighbours 1 P at 1.52 Å, 1 Fe at 2.01 Å, 1 Li at 2.10 Å
O ×1; neighbours 1 P at 1.51 Å, 1 Fe at 1.93 Å
O ×1; neighbours 1 P at 1.53 Å, 1 Fe at 2.09 Å, 1 Li at 2.13 Å
O ×1; neighbours 1 P at 1.51 Å, 1 Fe at 1.96 Å
O ×1; neighbours 1 P at 1.52 Å, 1 Li at 1.94 Å, 1 Fe at 2.04 Å
O ×1; neighbours 1 P at 1.52 Å, 1 Li at 1.90 Å, 1 Fe at 1.99 Å
O ×1; neighbours 1 P at 1.51 Å, 1 Fe at 1.97 Å
O ×1; neighbours 1 P at 1.51 Å, 1 Fe at 1.95 Å
O ×1; neighbours 2 P at 1.61 Å
O ×1; neighbours 2 P at 1.59–1.62 Å
O ×1; neighbours 1 P at 1.50 Å, 1 Fe at 1.93 Å
O ×1; neighbours 1 P at 1.52 Å, 1 Li at 1.94 Å, 1 Fe at 2.06 Å
O ×1; neighbours 1 P at 1.52 Å, 1 Li at 1.90 Å, 1 Fe at 2.07 Å
O ×1; neighbours 1 P at 1.50 Å, 1 Fe at 1.97 Å
Volume 134.8 Å³ per formula unit, formation energy -26.09 eV per formula unit

---

### Li3FeP2O8
Space group P2_1/m (No. 11), 28 atoms in the conventional cell
Cell: a = 4.710 Å, b = 5.709 Å, c = 10.043 Å, β = 91.06 °
Li ×2; neighbours 4 O at 1.92–2.08 Å
Li ×2; neighbours 6 O at 2.01–2.22 Å
Li ×2; neighbours 6 O at 2.05–2.15 Å
Fe ×2; neighbours 6 O at 1.98–2.06 Å
P ×2; neighbours 4 O at 1.50–1.56 Å
P ×2; neighbours 4 O at 1.50–1.55 Å
O ×2; neighbours 1 P at 1.50 Å, 2 Li at 1.92–2.01 Å
O ×2; neighbours 1 P at 1.53 Å, 1 Fe at 2.00 Å, 1 Li at 2.03 Å
O ×2; neighbours 1 P at 1.50 Å, 3 Li at 2.05–2.22 Å
O ×2; neighbours 1 P at 1.55 Å, 1 Fe at 2.03 Å, 2 Li at 2.07 Å
O ×4; neighbours 1 P at 1.56 Å, 1 Fe at 2.06 Å, 2 Li at 2.08–2.12 Å
O ×4; neighbours 1 P at 1.55 Å, 1 Fe at 1.98 Å, 2 Li at 2.11–2.15 Å
Volume 135.0 Å³ per formula unit, formation energy -34.84 eV per formula unit